## Crystal structures of PtC4S2Br2O2 (calculated, ±7 meV/atom)

1) P1, 235.0 Å³ per formula unit, energy above the lowest 88 meV/atom
   Pt: 0 to 2 S at 2.24–2.37 Å, 1 to 2 Br at 2.41–2.58 Å, 0 to 3 C at 1.93–2.09 Å
   C: 0 to 1 O at 1.13–1.18 Å, 0 to 1 S at 1.57–1.92 Å, 0 to 2 Br at 1.84–1.92 Å, 0 to 2 C at 1.23–1.51 Å, 0 to 2 Pt at 1.93–2.09 Å
   S: 1 to 2 C at 1.57–1.92 Å, 0 to 1 Pt at 2.24–2.37 Å, 0 to 1 O at 1.44–1.46 Å, 0 to 1 Br at 2.66 Å
   Br: 0 to 1 Pt at 2.41–2.58 Å, 0 to 1 S at 2.66 Å, 0 to 1 C at 1.84–1.92 Å
   O: 0 to 1 C at 1.13–1.18 Å, 0 to 1 S at 1.44–1.46 Å

2) P-1, 219.2 Å³ per formula unit, energy above the lowest 0 meV/atom
   Pt: 0 to 2 S at 2.27–2.34 Å, 2 to 3 Br at 2.41–2.61 Å, 0 to 1 C at 2.02 Å
   C: 0 to 1 O at 1.13–1.15 Å, 0 to 2 C at 1.22–1.42 Å, 0 to 1 S at 1.60–1.78 Å, 0 to 1 Pt at 2.02 Å
   S: 1 to 2 C at 1.60–1.78 Å, 0 to 1 Pt at 2.27–2.34 Å, 0 to 1 S at 2.46 Å, 0 to 1 O at 1.44 Å
   Br: 1 to 2 Pt at 2.41–2.61 Å
   O: 0 to 1 C at 1.13–1.15 Å, 0 to 1 S at 1.44 Å

* * *

## Crystal structures of PtC

a) Amm2, 25.5 Å³ per formula unit, relative energy 234 meV/atom; a = 2.733 Å, b = 3.930 Å, c = 4.747 Å
   Pt (0.000, 0.500, 0.458): 3 C at 1.98–2.00 Å, 6 Pt at 2.73–3.08 Å
   C (0.000, 0.500, 0.042): 3 Pt at 1.98–2.00 Å

b) F-43m, 25.5 Å³ per formula unit, relative energy 0 meV/atom; a = 4.673 Å
   Pt (0.750, 0.750, 0.750): 4 C at 2.02 Å, 12 Pt at 3.30 Å
   C (0.000, 0.500, 0.500): 4 Pt at 2.02 Å